Polymorphs of LiTiVO4 (calculated, from a machine-learned potential, ±5 kJ/mol)

a) Imma, 71.0 Å³ per formula unit, relative energy 68.2 kJ/mol; a = 5.849 Å, b = 5.886 Å, c = 8.253 Å
   Li: 6 O at 2.17 Å
   Ti: 6 O at 1.96–1.98 Å
   V: 6 O at 1.97–2.03 Å
   O: 1 to 2 Ti at 1.96–1.98 Å, 1 to 2 V at 1.97–2.03 Å, 1 to 2 Li at 2.17 Å
b) Imma, 72.1 Å³ per formula unit, relative energy 0.0 kJ/mol; a = 5.850 Å, b = 5.867 Å, c = 8.403 Å
   Li: 4 O at 1.97 Å
   Ti: 6 O at 1.96 Å
   V: 6 O at 1.99–2.05 Å
   O: 1 to 2 Ti at 1.96 Å, 1 Li at 1.97 Å, 1 to 2 V at 1.99–2.05 Å
c) P1, 72.4 Å³ per formula unit, relative energy 46.8 kJ/mol; a = 5.117 Å, b = 5.909 Å, c = 7.750 Å, α = 100.9 °, β = 108.6 °, γ = 91.6 °
   Li: 6 O at 2.02–2.26 Å
   Ti: 6 O at 1.87–2.08 Å, 0 to 2 V at 2.86–2.90 Å
   V: 6 O at 1.95–2.09 Å, 0 to 2 Ti at 2.86–2.90 Å
   O: 1 to 2 Ti at 1.87–2.08 Å, 1 to 2 V at 1.95–2.09 Å, 1 to 2 Li at 2.02–2.26 Å


Polymorphs of MgTi2V2O6 (±1.7 kcal/mol)

1) R-3, 112.1 Å³ per formula unit, relative energy 0.0 kcal/mol; a = 5.130 Å, c = 14.757 Å
   Mg (0.000, 0.000, 0.000): 6 O at 2.04 Å
   Ti (0.333, 0.667, 0.841): 6 O at 2.01–2.12 Å, 1 V at 2.49 Å
   V (0.667, 0.333, 0.677): 6 O at 2.13–2.15 Å, 1 Ti at 2.49 Å
   O (0.310, 0.337, 0.749): 2 Ti at 2.01–2.12 Å, 1 Mg at 2.04 Å, 2 V at 2.13–2.15 Å

2) R-3, 112.6 Å³ per formula unit, relative energy 2.1 kcal/mol; a = 5.101 Å, c = 14.991 Å
   Mg (0.333, 0.667, 0.167): 6 O at 2.02 Å
   Ti (0.667, 0.333, 0.180): 6 O at 2.02–2.13 Å, 1 V at 2.62 Å
   V (0.667, 0.333, 0.005): 6 O at 2.09–2.19 Å, 1 Ti at 2.62 Å
   O (0.316, 0.332, 0.243): 1 Mg at 2.02 Å, 2 Ti at 2.02–2.13 Å, 2 V at 2.09–2.19 Å


Polymorphs of Mg6TiVO8 (±10 kJ/mol)

a) P4/mmm, 151.2 Å³ per formula unit, energy above the lowest 0.0 kJ/mol; a = 4.217 Å, c = 8.505 Å
   Mg: 6 O at 2.06–2.16 Å
   Ti: 6 O at 2.11–2.19 Å
   V: 6 O at 2.11–2.16 Å
   O: 2 to 6 Mg at 2.06–2.16 Å, 0 to 2 V at 2.11–2.16 Å, 0 to 2 Ti at 2.11–2.19 Å
b) P4/mmm, 152.7 Å³ per formula unit, energy above the lowest 37.0 kJ/mol; a = 4.241 Å, c = 8.493 Å
   Mg: 6 O at 2.11–2.14 Å
   Ti: 6 O at 2.12–2.14 Å
   V: 6 O at 2.10–2.12 Å
   O: 0 to 2 V at 2.10–2.12 Å, 4 to 6 Mg at 2.11–2.14 Å, 0 to 2 Ti at 2.12–2.14 Å